Mixtures of solids and their lowest-energy products at 0 K (calculated)

HfCl4 + PmCl3: no products of lower energy found

Sb2Te3 + SnTe: no products of lower energy found

ScF3 + AuF3: no products of lower energy found

OsSe2 + 2 Rh2Se3 -> Os + 4 RhSe2
Formation energies (kJ/mol): OsSe2 -87; Rh2Se3 -244; Os 0; RhSe2 -146.
ΔE = 1×(0) + 4×(-146) − 1×(-87) − 2×(-244) = -9 ± 50 kJ/mol

HBr + AsBr3: no products of lower energy found

3 TaF5 + 5 Pu -> 3 Ta + 5 PuF3
Formation energies (kJ/mol): TaF5 -1923.6; Pu 0.0; Ta 0.0; PuF3 -1586.6.
ΔE = 3×(0.0) + 5×(-1586.6) − 3×(-1923.6) − 5×(0.0) ≈ -2162 ± 40 kJ/mol